## Relaxed crystal structures (calculated, ±0.05 eV per atom)

Rb3HSe2O8
Space group Cm (No. 8), 28 atoms in the conventional cell
Cell: a = 10.346 Å, b = 6.000 Å, c = 8.110 Å, β = 113.30 °
Rb ×2 at 0.0037 0.0000 0.9931
Rb ×2 at 0.8039 0.0000 0.3971
Rb ×2 at 0.2006 0.0000 0.6072
H ×2 at 0.4719 0.0000 0.9973
Se ×2 at 0.5805 0.0000 0.7693
Se ×2 at 0.4269 0.0000 0.2417
O ×2 at 0.2811 0.0000 0.2701
O ×4 at 0.5188 0.7744 0.3093
O ×2 at 0.7237 0.0000 0.7310
O ×4 at 0.4868 0.2239 0.6872
O ×2 at 0.6190 0.0000 0.9888
O ×2 at 0.3775 0.0000 0.0114
Volume 231.2 Å³ per formula unit, formation energy -20.78 eV per formula unit

Rb2H6TeSeO10
Space group P2_1/c (No. 14), 80 atoms in the conventional cell
Cell: a = 13.682 Å, b = 6.659 Å, c = 11.568 Å, β = 107.16 °
Rb ×4 at 0.3602 0.4820 0.6630
Rb ×4 at 0.8600 0.9955 0.5914
Te ×2 at 0.0000 0.0000 0.0000
Te ×2 at 0.5000 0.0000 0.5000
H ×4 at 0.5711 0.3249 0.5873
H ×4 at 0.0752 0.4912 0.3308
H ×4 at 0.3613 0.2360 0.4223
H ×4 at 0.8960 0.2530 0.3615
H ×4 at 0.6026 0.4348 0.8654
H ×4 at 0.1349 0.3022 0.6360
Se ×4 at 0.2520 0.5114 0.2704
O ×4 at 0.1341 0.1095 0.0674
O ×4 at 0.5468 0.3578 0.8833
O ×4 at 0.9600 0.2419 0.4291
O ×4 at 0.6365 0.9120 0.5798
O ×4 at 0.3375 0.0105 0.9039
O ×4 at 0.4790 0.7306 0.8971
O ×4 at 0.2147 0.7452 0.2505
O ×4 at 0.7003 0.5578 0.8375
O ×4 at 0.0351 0.5908 0.3607
O ×4 at 0.1549 0.1382 0.7644
Volume 251.7 Å³ per formula unit, formation energy -26.18 eV per formula unit

---

## Relaxed crystal structure (±0.05 eV/atom)

Re2H4O9
Space group P2_1 (No. 4), 30 atoms in the conventional cell
Cell: a = 4.894 Å, b = 8.697 Å, c = 8.172 Å, β = 97.09 °
Re ×2 at 0.0585 0.7179 0.6319
Re ×2 at 0.5480 0.7514 0.0481
H ×2 at 0.4772 0.8458 0.4802
H ×2 at 0.6488 0.4848 0.4298
H ×2 at 0.9967 0.5093 0.8257
H ×2 at 0.9495 0.4682 0.2044
O ×2 at 0.3628 0.7505 0.8500
O ×2 at 0.3266 0.7704 0.1929
O ×2 at 0.8162 0.7175 0.4623
O ×2 at 0.3072 0.5966 0.5782
O ×2 at 0.6829 0.3818 0.4718
O ×2 at 0.7228 0.5806 0.0861
O ×2 at 0.2191 0.4014 0.9320
O ×2 at 0.8862 0.5926 0.7650
O ×2 at 0.0627 0.4039 0.2849
Volume 172.6 Å³ per formula unit, formation energy −1.301 eV/atom